## Crystal structures of MgCo6O10F2 (computed, machine-learned potential, ±3 kcal/mol)

a) P2/m, 177.7 Å³ per formula unit, energy above the lowest 19.5 kcal/mol
   Mg: 6 O at 1.98–2.04 Å
   Co: 4 to 6 O at 1.84–2.11 Å, 0 to 2 F at 1.96–2.08 Å
   O: 3 Co at 1.84–2.11 Å, 0 to 2 Mg at 1.98–2.04 Å
   F: 3 Co at 1.96–2.08 Å
b) Pm, 180.0 Å³ per formula unit, energy above the lowest 16.2 kcal/mol
   Mg: 2 F at 1.89 Å, 4 O at 1.96–2.10 Å
   Co: 4 to 6 O at 1.83–2.04 Å, 0 to 2 F at 1.91–2.43 Å
   O: 3 Co at 1.83–2.04 Å, 0 to 2 Mg at 1.96–2.10 Å
   F: 0 to 2 Mg at 1.89 Å, 2 to 3 Co at 1.91–2.43 Å
c) Pm, 179.9 Å³ per formula unit, energy above the lowest 15.5 kcal/mol
   Mg: 2 F at 1.90 Å, 4 O at 1.96–2.08 Å
   Co: 4 to 6 O at 1.84–2.05 Å, 0 to 2 F at 1.91–2.40 Å
   O: 3 Co at 1.84–2.05 Å, 0 to 2 Mg at 1.96–2.08 Å
   F: 2 to 3 Co at 1.91–2.40 Å, 0 to 2 Mg at 1.90 Å
d) Pm, 178.7 Å³ per formula unit, energy above the lowest 15.9 kcal/mol
   Mg: 6 O at 1.94–2.08 Å
   Co: 3 to 6 O at 1.77–2.26 Å, 0 to 2 F at 1.92–2.18 Å
   O: 2 to 3 Co at 1.77–2.26 Å, 0 to 2 Mg at 1.94–2.08 Å
   F: 3 Co at 1.92–2.18 Å
e) P2/m, 172.7 Å³ per formula unit, energy above the lowest 25.1 kcal/mol
   Mg: 6 O at 1.90–2.03 Å
   Co: 4 to 6 O at 1.82–2.31 Å, 0 to 2 F at 1.94–2.10 Å
   O: 3 Co at 1.82–2.31 Å, 0 to 2 Mg at 1.90–2.03 Å
   F: 3 Co at 1.94–2.10 Å
f) Pm, 176.0 Å³ per formula unit, energy above the lowest 0.0 kcal/mol
   Mg: 2 F at 1.88 Å, 4 O at 1.89–2.10 Å
   Co: 4 to 6 O at 1.81–2.00 Å, 0 to 2 F at 1.92–2.28 Å
   O: 3 Co at 1.81–2.00 Å, 0 to 2 Mg at 1.89–2.10 Å
   F: 1 to 3 Co at 1.92–2.28 Å, 0 to 2 Mg at 1.88 Å
g) Pm, 176.0 Å³ per formula unit, energy above the lowest 13.1 kcal/mol
   Mg: 1 F at 1.86 Å, 5 O at 1.96–2.09 Å
   Co: 4 to 6 O at 1.79–2.14 Å, 0 to 2 F at 1.92–2.31 Å
   O: 3 Co at 1.79–2.14 Å, 0 to 2 Mg at 1.96–2.09 Å
   F: 2 to 3 Co at 1.92–2.31 Å, 0 to 1 Mg at 1.86 Å